Crystal structures (computed, machine-learned potential, ±5 kJ/mol per atom)

### ZnCu2O4
Space group P3m1 (No. 156), 42 atoms in the conventional cell
Cell: a = 5.841 Å, c = 14.316 Å
Zn ×1 at 0.3333 0.6667 0.9551; neighbours 4 O at 1.94–2.00 Å
Zn ×1 at 0.0000 0.0000 0.6237; neighbours 4 O at 1.95 Å
Zn ×1 at 0.0000 0.0000 0.9991; neighbours 6 O at 2.04–2.08 Å
Zn ×1 at 0.6667 0.3333 0.2907; neighbours 4 O at 1.95 Å
Zn ×1 at 0.3333 0.6667 0.7099; neighbours 4 O at 1.96 Å
Zn ×1 at 0.0000 0.0000 0.3752; neighbours 4 O at 1.95 Å
Cu ×3 at 0.8335 0.6670 0.8325; neighbours 6 O at 1.95–2.01 Å
Cu ×3 at 0.5000 0.0001 0.5001; neighbours 6 O at 1.97 Å
Cu ×1 at 0.6667 0.3333 0.6660; neighbours 6 O at 1.96 Å
Cu ×3 at 0.1672 0.3344 0.1675; neighbours 6 O at 1.97 Å
Cu ×1 at 0.3333 0.6667 0.3345; neighbours 6 O at 1.96 Å
Cu ×1 at 0.6667 0.3333 0.0439; neighbours 4 O at 1.91–1.94 Å
O ×3 at 0.6911 0.8455 0.9072; neighbours 2 Zn at 1.94–2.04 Å, 2 Cu at 1.95 Å
O ×1 at 0.0000 0.0000 0.7600; neighbours 1 Zn at 1.95 Å, 3 Cu at 1.98 Å
O ×3 at 0.5168 0.0337 0.7531; neighbours 1 Zn at 1.96 Å, 3 Cu at 1.96 Å
O ×3 at 0.3646 0.1823 0.5790; neighbours 1 Zn at 1.95 Å, 3 Cu at 1.97 Å
O ×1 at 0.6667 0.3333 0.9082; neighbours 4 Cu at 1.94–2.01 Å
O ×1 at 0.6667 0.3333 0.4280; neighbours 1 Zn at 1.97 Å, 3 Cu at 1.98 Å
O ×3 at 0.1820 0.3640 0.4211; neighbours 1 Zn at 1.95 Å, 3 Cu at 1.97 Å
O ×3 at 0.0330 0.5165 0.2475; neighbours 1 Zn at 1.95 Å, 3 Cu at 1.96 Å
O ×1 at 0.3333 0.6667 0.5722; neighbours 1 Zn at 1.97 Å, 3 Cu at 1.98 Å
O ×1 at 0.3333 0.6667 0.0945; neighbours 3 Cu at 1.98 Å, 1 Zn at 2.00 Å
O ×3 at 0.8424 0.6848 0.0923; neighbours 3 Cu at 1.91–1.97 Å, 1 Zn at 2.08 Å
O ×1 at 0.0000 0.0000 0.2382; neighbours 1 Zn at 1.96 Å, 3 Cu at 1.97 Å
Volume 70.5 Å³ per formula unit, formation energy -568 kJ/mol
Same arrangement of atoms: CaCr2O4

### ZnCu2O4
Space group I4_1/a (No. 88), 28 atoms in the conventional cell, origin choice 2
Cell: a = 5.932 Å, c = 8.102 Å
Zn ×4 at 0.0000 0.2500 0.1250; neighbours 4 O at 1.99 Å
Cu ×8 at 0.7500 0.7500 0.2500; neighbours 6 O at 1.84–2.38 Å
O ×16 at 0.7465 0.6854 0.0283; neighbours 3 Cu at 1.84–2.38 Å, 1 Zn at 1.99 Å
Volume 71.3 Å³ per formula unit, formation energy -587 kJ/mol
Same arrangement of atoms: ZnMn2O4, MgMn2O4

### ZnCu2O4
Space group R3m (No. 160), 42 atoms in the conventional cell
Cell: a = 5.850 Å, c = 14.360 Å
Zn ×3 at 0.6667 0.3333 0.3266; neighbours 4 O at 1.94–2.00 Å
Zn ×3 at 0.3333 0.6667 0.0417; neighbours 6 O at 2.04–2.07 Å
Cu ×3 at 0.6667 0.3333 0.0872; neighbours 4 O at 1.93 Å
Cu ×9 at 0.6676 0.8338 0.2084; neighbours 6 O at 1.94–2.03 Å
O ×9 at 0.4891 0.5109 0.1348; neighbours 3 Cu at 1.93–1.95 Å, 1 Zn at 2.07 Å
O ×3 at 0.3333 0.6667 0.2859; neighbours 4 Cu at 1.93–2.03 Å
O ×3 at 0.0000 0.0000 0.1322; neighbours 1 Zn at 2.00 Å, 3 Cu at 2.01 Å
O ×9 at 0.3052 0.1526 0.2824; neighbours 2 Cu at 1.94 Å, 2 Zn at 1.94–2.04 Å
Volume 70.9 Å³ per formula unit, formation energy -534 kJ/mol
Same arrangement of atoms: Mn2VO4, MgV2O4, CaV2O4, LiCo2O4

### ZnCu2O4
Space group P1 (No. 1), 42 atoms in the conventional cell
Cell: a = 5.855 Å, b = 5.865 Å, c = 14.276 Å, α = 89.06 °, β = 88.58 °, γ = 60.45 °
Zn ×1 at 0.3157 0.3444 0.9590; neighbours 4 O at 1.95–2.01 Å
Zn ×1 at 0.6734 0.6675 0.6674; neighbours 6 O at 2.03–2.12 Å
Zn ×1 at 0.3414 0.8372 0.8329; neighbours 6 O at 2.03–2.10 Å
Zn ×1 at 0.3258 0.3312 0.3325; neighbours 6 O at 2.04–2.11 Å
Zn ×1 at 0.9999 0.5007 0.4997; neighbours 6 O at 2.03–2.10 Å
Zn ×1 at 0.6608 0.1614 0.1668; neighbours 6 O at 2.03–2.09 Å
Cu ×1 at 0.8401 0.3343 0.8335; neighbours 6 O at 1.87–2.06 Å
Cu ×1 at 0.9859 0.0093 0.6203; neighbours 4 O at 1.90–1.93 Å
Cu ×1 at 0.0030 0.0015 0.9993; neighbours 6 O at 1.95–1.99 Å
Cu ×1 at 0.8435 0.8355 0.8336; neighbours 6 O at 1.88–2.04 Å
Cu ×1 at 0.5001 0.0004 0.5006; neighbours 6 O at 1.87–2.07 Å
Cu ×1 at 0.6384 0.6694 0.2902; neighbours 4 O at 1.86–1.91 Å
Cu ×1 at 0.4994 0.5004 0.4999; neighbours 6 O at 1.89–2.04 Å
Cu ×1 at 0.1606 0.6646 0.1663; neighbours 6 O at 1.85–2.28 Å
Cu ×1 at 0.3586 0.3273 0.7109; neighbours 4 O at 1.90 Å
Cu ×1 at 0.1586 0.1629 0.1668; neighbours 6 O at 1.91–1.99 Å
Cu ×1 at 0.0153 0.9920 0.3790; neighbours 4 O at 1.90–2.00 Å
Cu ×1 at 0.6797 0.6587 0.0430; neighbours 4 O at 1.88–1.96 Å
O ×1 at 0.1351 0.1676 0.9109; neighbours 2 Cu at 1.89–1.95 Å, 2 Zn at 1.95–2.04 Å
O ×1 at 0.9969 0.0228 0.7547; neighbours 3 Cu at 1.93–2.04 Å, 1 Zn at 2.10 Å
O ×1 at 0.1378 0.7065 0.9136; neighbours 2 Cu at 1.90–1.95 Å, 2 Zn at 1.96–2.03 Å
O ×1 at 0.6938 0.1454 0.9163; neighbours 3 Cu at 1.98–2.05 Å, 1 Zn at 2.01 Å
O ×1 at 0.8056 0.8411 0.5722; neighbours 2 Cu at 1.88–1.91 Å, 2 Zn at 2.03 Å
O ×1 at 0.0024 0.5191 0.7558; neighbours 3 Cu at 1.92–2.06 Å, 1 Zn at 2.12 Å
O ×1 at 0.6543 0.6886 0.4233; neighbours 3 Cu at 1.91–2.03 Å, 1 Zn at 2.09 Å
O ×1 at 0.5467 0.9765 0.7571; neighbours 2 Cu at 1.88–1.91 Å, 2 Zn at 2.04 Å
O ×1 at 0.7942 0.3614 0.5777; neighbours 2 Cu at 1.89 Å, 2 Zn at 2.03–2.06 Å
O ×1 at 0.6907 0.6479 0.9083; neighbours 3 Cu at 1.92–2.01 Å, 1 Zn at 2.10 Å
O ×1 at 0.3449 0.8099 0.5803; neighbours 3 Cu at 1.91–2.07 Å, 1 Zn at 2.11 Å
O ×1 at 0.5365 0.4934 0.7618; neighbours 2 Cu at 1.87–1.90 Å, 2 Zn at 2.03–2.05 Å
O ×1 at 0.4601 0.5054 0.2375; neighbours 2 Cu at 1.85–1.91 Å, 2 Zn at 2.03 Å
O ×1 at 0.6541 0.1913 0.4196; neighbours 3 Cu at 1.92–2.07 Å, 1 Zn at 2.11 Å
O ×1 at 0.2051 0.6397 0.4216; neighbours 2 Cu at 1.89 Å, 2 Zn at 2.04 Å
O ×1 at 0.4593 0.0164 0.2445; neighbours 2 Cu at 1.88–1.91 Å, 2 Zn at 2.05 Å
O ×1 at 0.3075 0.3531 0.0974; neighbours 2 Cu at 1.87–1.97 Å, 2 Zn at 1.98–2.07 Å
O ×1 at 0.3435 0.3139 0.5779; neighbours 3 Cu at 1.91–2.04 Å, 1 Zn at 2.10 Å
O ×1 at 0.9885 0.4562 0.2541; neighbours 3 Cu at 1.86–2.28 Å, 1 Zn at 2.08 Å
O ×1 at 0.1954 0.1574 0.4290; neighbours 2 Cu at 1.87–1.91 Å, 2 Zn at 2.03–2.05 Å
O ×1 at 0.3226 0.8749 0.0741; neighbours 4 Cu at 1.88–2.28 Å
O ×1 at 0.8642 0.3014 0.0836; neighbours 3 Cu at 1.91–1.95 Å, 1 Zn at 2.09 Å
O ×1 at 0.0116 0.9707 0.2396; neighbours 3 Cu at 1.88–2.00 Å, 1 Zn at 2.09 Å
O ×1 at 0.8713 0.8296 0.0877; neighbours 3 Cu at 1.87–1.97 Å, 1 Zn at 2.05 Å
Volume 71.1 Å³ per formula unit, formation energy -508 kJ/mol

### Pm2OsCu
Space group Fm-3m (No. 225), 16 atoms in the conventional cell
Cell: a = 6.949 Å
Pm ×8 at 0.7500 0.7500 0.2500; neighbours 4 Os at 3.01 Å, 4 Cu at 3.01 Å, 18 Pm at 3.47–4.91 Å
Cu ×4 at 0.0000 0.5000 0.0000; neighbours 8 Pm at 3.01 Å
Os ×4 at 0.0000 0.0000 0.0000; neighbours 8 Pm at 3.01 Å
Volume 83.9 Å³ per formula unit, formation energy -53 kJ/mol

### Sc2OsCu
Space group Fm-3m (No. 225), 16 atoms in the conventional cell
Cell: a = 6.422 Å
Sc ×8 at 0.7500 0.2500 0.2500; neighbours 4 Os at 2.78 Å, 4 Cu at 2.78 Å, 6 Sc at 3.21 Å
Cu ×4 at 0.5000 0.0000 0.5000; neighbours 8 Sc at 2.78 Å, 6 Os at 3.21 Å
Os ×4 at 0.0000 0.0000 0.5000; neighbours 8 Sc at 2.78 Å, 6 Cu at 3.21 Å
Volume 66.2 Å³ per formula unit, formation energy -138 kJ/mol
Same arrangement of atoms: MgSc2Ir, Sc2OsNi, HfRu2Sn, MnNi2Sn

### Ta2OsCu
Space group I4/mmm (No. 139), 8 atoms in the conventional cell
Cell: a = 4.100 Å, c = 7.309 Å
Ta ×4 at 0.0000 0.5000 0.7500; neighbours 4 Os at 2.75 Å, 4 Cu at 2.75 Å, 10 Ta at 2.90–4.10 Å
Cu ×2 at 0.5000 0.5000 0.0000; neighbours 8 Ta at 2.75 Å, 4 Os at 2.90 Å
Os ×2 at 0.5000 0.5000 0.5000; neighbours 8 Ta at 2.75 Å, 4 Cu at 2.90 Å
Volume 61.4 Å³ per formula unit, formation energy -31 kJ/mol

### Cu3P
Space group P6_3cm (No. 185), 24 atoms in the conventional cell
Cell: a = 6.944 Å, c = 7.149 Å
Cu ×6 at 0.0000 0.6175 0.9257; neighbours 4 P at 2.35–2.79 Å, 9 Cu at 2.60–2.88 Å
Cu ×4 at 0.6667 0.3333 0.6920; neighbours 3 P at 2.36 Å, 9 Cu at 2.67–2.88 Å
Cu ×2 at 0.0000 0.0000 0.8264; neighbours 3 P at 2.36 Å, 9 Cu at 2.60–2.75 Å
Cu ×6 at 0.0000 0.2738 0.0778; neighbours 3 P at 2.37–2.46 Å, 10 Cu at 2.60–3.29 Å
P ×6 at 0.0000 0.3306 0.7509; neighbours 10 Cu at 2.35–2.79 Å
Volume 49.8 Å³ per formula unit, formation energy -32 kJ/mol

* * *

Crystal structures (±1.2 kcal/mol per atom)

### Cu3P
Space group P-3c1 (No. 165), 24 atoms in the conventional cell
Cell: a = 6.949 Å, c = 7.152 Å
Cu ×12 at 0.3731 0.0636 0.0762; neighbours 4 P at 2.36–2.97 Å, 8 Cu at 2.58–2.73 Å
Cu ×4 at 0.3333 0.6667 0.1767; neighbours 3 P at 2.36 Å, 9 Cu at 2.64–2.73 Å
Cu ×2 at 0.0000 0.0000 0.2500; neighbours 3 P at 2.34 Å, 6 Cu at 2.71 Å
P ×6 at 0.6632 0.0000 0.2500; neighbours 11 Cu at 2.34–2.97 Å
Volume 49.8 Å³ per formula unit, formation energy -8 kcal/mol

---

### Cu2P7
Space group C2/m (No. 12), 72 atoms in the conventional cell
Cell: a = 12.624 Å, b = 7.231 Å, c = 14.580 Å, β = 107.50 °
Cu ×4 at 0.7810 0.5000 0.0724; neighbours 4 P at 2.26–2.32 Å
Cu ×4 at 0.3836 0.0000 0.7061; neighbours 4 P at 2.28–2.38 Å
Cu ×4 at 0.6568 0.5000 0.4679; neighbours 4 P at 2.30–2.38 Å
Cu ×4 at 0.5343 0.5000 0.8532; neighbours 4 P at 2.29–2.36 Å
P ×8 at 0.7007 0.7427 0.1229; neighbours 3 P at 2.18–2.22 Å, 1 Cu at 2.26 Å
P ×8 at 0.7065 0.7341 0.2766; neighbours 3 P at 2.19–2.22 Å, 1 Cu at 2.29 Å
P ×4 at 0.7757 0.0000 0.0942; neighbours 2 P at 2.18 Å, 2 Cu at 2.29–2.32 Å
P ×4 at 0.3944 0.5000 0.7031; neighbours 2 P at 2.19 Å, 2 Cu at 2.36–2.38 Å
P ×4 at 0.6522 0.0000 0.4570; neighbours 2 P at 2.17 Å, 2 Cu at 2.28–2.33 Å
P ×4 at 0.5282 0.0000 0.8552; neighbours 2 P at 2.19 Å, 2 Cu at 2.32–2.38 Å
P ×8 at 0.9081 0.2655 0.4803; neighbours 3 P at 2.17–2.22 Å, 1 Cu at 2.30 Å
P ×8 at 0.5187 0.2452 0.0781; neighbours 3 P at 2.18 Å, 1 Cu at 2.29 Å
P ×8 at 0.8828 0.3424 0.3288; neighbours 3 P at 2.20–2.28 Å
Volume 158.7 Å³ per formula unit, formation energy -28 kcal/mol

---

### CuP10
Space group P-1 (No. 2), 44 atoms in the conventional cell
Cell: a = 7.112 Å, b = 11.336 Å, c = 11.639 Å, α = 68.99 °, β = 83.76 °, γ = 84.36 °
Cu ×2 at 0.2246 0.8244 0.2562; neighbours 4 P at 2.27–2.31 Å
Cu ×2 at 0.2284 0.1200 0.9665; neighbours 4 P at 2.25–2.30 Å
P ×2 at 0.7540 0.0957 0.9553; neighbours 2 P at 2.16 Å, 2 Cu at 2.28 Å
P ×2 at 0.5237 0.0964 0.2346; neighbours 3 P at 2.22–2.25 Å
P ×2 at 0.5144 0.5753 0.2103; neighbours 3 P at 2.18–2.22 Å
P ×2 at 0.5217 0.3636 0.9880; neighbours 3 P at 2.20–2.24 Å
P ×2 at 0.1750 0.1219 0.5023; neighbours 3 P at 2.19–2.26 Å
P ×2 at 0.4845 0.1451 0.5092; neighbours 3 P at 2.19–2.26 Å
P ×2 at 0.0515 0.5446 0.1886; neighbours 3 P at 2.20–2.22 Å
P ×2 at 0.4987 0.3728 0.2510; neighbours 3 P at 2.18–2.30 Å
P ×2 at 0.2443 0.2047 0.7542; neighbours 2 P at 2.15 Å, 1 Cu at 2.30 Å
P ×2 at 0.5055 0.3506 0.4461; neighbours 3 P at 2.19–2.24 Å
P ×2 at 0.5037 0.1120 0.7060; neighbours 3 P at 2.15–2.23 Å, 1 Cu at 2.27 Å
P ×2 at 0.1690 0.6262 0.9965; neighbours 3 P at 2.20–2.24 Å
P ×2 at 0.0516 0.3152 0.4171; neighbours 3 P at 2.19–2.25 Å
P ×2 at 0.4921 0.1596 0.0334; neighbours 3 P at 2.16–2.22 Å, 1 Cu at 2.25 Å
P ×2 at 0.2305 0.6096 0.2968; neighbours 3 P at 2.22–2.32 Å, 1 Cu at 2.31 Å
P ×2 at 0.9378 0.1736 0.0417; neighbours 3 P at 2.16–2.23 Å, 1 Cu at 2.27 Å
P ×2 at 0.2176 0.4371 0.4794; neighbours 3 P at 2.24–2.32 Å
P ×2 at 0.0677 0.0959 0.6955; neighbours 3 P at 2.16–2.23 Å, 1 Cu at 2.28 Å
P ×2 at 0.1643 0.8909 0.7591; neighbours 3 P at 2.23–2.25 Å
P ×2 at 0.1879 0.3517 0.2296; neighbours 3 P at 2.20–2.30 Å
Volume 217.3 Å³ per formula unit, formation energy -15 kcal/mol

---

### CuP2
Space group P2_1/c (No. 14), 12 atoms in the conventional cell
Cell: a = 5.788 Å, b = 4.784 Å, c = 7.493 Å, β = 112.87 °
Cu ×4 at 0.3557 0.0367 0.5829; neighbours 4 P at 2.26–2.47 Å, 1 Cu at 2.46 Å
P ×4 at 0.0941 0.3854 0.4203; neighbours 3 P at 2.19 Å, 1 Cu at 2.26 Å
P ×4 at 0.2516 0.7778 0.8014; neighbours 2 P at 2.19 Å, 3 Cu at 2.31–2.47 Å
Volume 47.8 Å³ per formula unit, formation energy -11 kcal/mol